## Relaxed crystal structures (computed, ±1.2 kcal/mol per atom)

Ag3CrF6
Space group Fm-3m (No. 225), 40 atoms in the conventional cell
Cell: a = 8.365 Å
Cr ×4 at 0.0000 0.0000 0.0000; neighbours 6 F at 1.88 Å
Ag ×8 at 0.7500 0.7500 0.2500
Ag ×4 at 0.0000 0.0000 0.5000; neighbours 6 F at 2.30 Å
F ×24 at 0.7249 0.0000 0.5000; neighbours 1 Cr at 1.88 Å, 1 Ag at 2.30 Å
Volume 146.3 Å³ per formula unit, formation energy -410 kcal/mol

---

Na2AgCrF6
Space group Fm-3m (No. 225), 40 atoms in the conventional cell
Cell: a = 8.413 Å
Na ×8 at 0.2500 0.2500 0.2500
Cr ×4 at 0.0000 0.5000 0.5000; neighbours 6 F at 1.89 Å
Ag ×4 at 0.0000 0.5000 0.0000; neighbours 6 F at 2.32 Å
F ×24 at 0.5000 0.5000 0.2243; neighbours 1 Cr at 1.89 Å, 1 Ag at 2.32 Å
Volume 148.9 Å³ per formula unit, formation energy -579 kcal/mol

---

Ag2NiCrF7
Space group Imma (No. 74), 44 atoms in the conventional cell
Cell: a = 7.317 Å, b = 10.267 Å, c = 7.546 Å
Cr ×4 at 0.2500 0.2500 0.2500; neighbours 6 F at 1.89–1.93 Å
Ni ×4 at 0.0000 0.5000 0.5000; neighbours 6 F at 1.97–2.01 Å
Ag ×4 at 0.0000 0.5000 0.0000; neighbours 6 F at 2.29–2.59 Å
Ag ×4 at 0.7500 0.7500 0.2500; neighbours 4 F at 2.43 Å
F ×8 at 0.0000 0.4044 0.7258; neighbours 1 Ni at 1.97 Å, 3 Ag at 2.29–2.43 Å
F ×16 at 0.2997 0.8791 0.9217; neighbours 1 Cr at 1.89 Å, 1 Ni at 2.01 Å, 1 Ag at 2.59 Å
F ×4 at 0.0000 0.7500 0.8297; neighbours 2 Cr at 1.93 Å
Volume 141.7 Å³ per formula unit, formation energy -541 kcal/mol

---

AgMgScCr2H4O10
Space group P1 (No. 1), 19 atoms in the conventional cell
Cell: a = 5.856 Å, b = 5.959 Å, c = 7.208 Å, α = 114.10 °, β = 99.01 °, γ = 106.05 °
Mg ×1 at 0.2991 0.2788 0.4575; neighbours 5 O at 1.99–2.16 Å
Sc ×1 at 0.9936 0.0003 0.9907; neighbours 6 O at 2.00–2.21 Å
Cr ×1 at 0.6636 0.2199 0.2459; neighbours 5 O at 1.58–2.08 Å
Cr ×1 at 0.3452 0.7908 0.7354; neighbours 4 O at 1.68–1.77 Å
Ag ×1 at 0.7878 0.9460 0.5093; neighbours 5 O at 2.35–2.44 Å
H ×1 at 0.2292 0.4705 0.9675; neighbours 1 O at 0.99 Å
H ×1 at 0.7657 0.4650 0.7412; neighbours 1 O at 1.01 Å
H ×1 at 0.8918 0.5213 0.9780; neighbours 1 O at 0.97 Å
H ×1 at 0.2465 0.5473 0.2117; neighbours 1 O at 0.98 Å
O ×1 at 0.9380 0.1319 0.2854; neighbours 1 Cr at 1.84 Å, 1 Mg at 2.01 Å, 1 Sc at 2.06 Å, 1 Ag at 2.44 Å
O ×1 at 0.3269 0.0485 0.1555; neighbours 1 Cr at 1.81 Å, 1 Sc at 2.00 Å, 1 Mg at 2.11 Å
O ×1 at 0.6393 0.0190 0.9254; neighbours 2 Cr at 1.77–2.08 Å, 1 Sc at 2.10 Å
O ×1 at 0.7431 0.5048 0.2612; neighbours 1 Cr at 1.58 Å, 1 Ag at 2.41 Å
O ×1 at 0.6414 0.2744 0.5068; neighbours 1 Cr at 1.81 Å, 1 Mg at 1.99 Å, 1 Ag at 2.35 Å
O ×1 at 0.1489 0.4203 0.0627; neighbours 2 H at 0.98 Å, 1 Sc at 2.21 Å
O ×1 at 0.8201 0.5965 0.8989; neighbours 2 H at 0.97–1.01 Å, 1 Sc at 2.10 Å
O ×1 at 0.1166 0.9162 0.7205; neighbours 1 Cr at 1.71 Å, 1 Sc at 2.10 Å, 1 Ag at 2.36 Å
O ×1 at 0.2713 0.5087 0.7523; neighbours 1 Cr at 1.68 Å, 1 Mg at 2.07 Å
O ×1 at 0.3922 0.6731 0.4924; neighbours 1 Cr at 1.70 Å, 1 Mg at 2.16 Å, 1 Ag at 2.39 Å
Volume 210.0 Å³ per formula unit, formation energy -782 kcal/mol

---

AgCrHfS4
Space group P2 (No. 3), 14 atoms in the conventional cell
Cell: a = 6.122 Å, b = 7.093 Å, c = 6.486 Å, β = 94.69 °
Hf ×1 at 0.5000 0.2278 0.5000; neighbours 6 S at 2.48–2.56 Å
Hf ×1 at 0.0000 0.5050 0.5000; neighbours 6 S at 2.51–2.57 Å
Cr ×1 at 0.5000 0.7382 0.5000; neighbours 6 S at 2.41–2.43 Å
Cr ×1 at 0.0000 0.9944 0.5000; neighbours 6 S at 2.43–2.46 Å
Ag ×1 at 0.0000 0.0237 0.0000; neighbours 6 S at 2.57–2.97 Å
Ag ×1 at 0.0000 0.5744 0.0000; neighbours 6 S at 2.63–3.23 Å
S ×2 at 0.3095 0.9764 0.2887; neighbours 2 Cr at 2.41–2.43 Å, 1 Hf at 2.48 Å, 1 Ag at 2.57 Å
S ×2 at 0.3238 0.4959 0.2793; neighbours 1 Cr at 2.43 Å, 2 Hf at 2.54–2.56 Å, 1 Ag at 2.63 Å
S ×2 at 0.8207 0.2389 0.2777; neighbours 1 Cr at 2.46 Å, 2 Hf at 2.53–2.57 Å, 2 Ag at 2.67–3.23 Å
S ×2 at 0.8041 0.7570 0.2857; neighbours 2 Cr at 2.42–2.44 Å, 1 Hf at 2.51 Å, 2 Ag at 2.63–2.97 Å
Volume 140.3 Å³ per formula unit, formation energy -180 kcal/mol

---

AgCrHfS4
Space group Cm (No. 8), 14 atoms in the conventional cell
Cell: a = 14.090 Å, b = 3.576 Å, c = 6.084 Å, β = 115.45 °
Hf ×2 at 0.7528 0.0000 0.7615; neighbours 6 S at 2.50–2.56 Å
Cr ×2 at 0.7467 0.5000 0.2346; neighbours 6 S at 2.42–2.47 Å
Ag ×2 at 0.5011 0.0000 0.5261; neighbours 6 S at 2.61–2.81 Å
S ×2 at 0.6382 0.0000 0.9821; neighbours 2 Cr at 2.42 Å, 1 Hf at 2.50 Å, 1 Ag at 2.61 Å
S ×2 at 0.8671 0.5000 0.0361; neighbours 1 Cr at 2.47 Å, 2 Hf at 2.50 Å, 1 Ag at 2.76 Å
S ×2 at 0.6407 0.5000 0.4601; neighbours 1 Cr at 2.42 Å, 2 Hf at 2.56 Å, 2 Ag at 2.81 Å
S ×2 at 0.8533 0.0000 0.4995; neighbours 2 Cr at 2.44 Å, 1 Hf at 2.55 Å, 2 Ag at 2.70 Å
Volume 138.4 Å³ per formula unit, formation energy -180 kcal/mol